## Relaxed crystal structures (computed, machine-learned potential, ±0.05 eV/atom)

### CrPO4
Space group P-1 (No. 2), 24 atoms in the conventional cell
Cell: a = 5.446 Å, b = 6.342 Å, c = 9.071 Å, α = 72.19 °, β = 80.58 °, γ = 76.89 °
Cr ×2; neighbours 6 O at 1.89–2.08 Å
Cr ×2; neighbours 6 O at 1.91–2.04 Å
P ×2; neighbours 4 O at 1.50–1.62 Å
P ×2; neighbours 4 O at 1.48–1.57 Å
O ×2; neighbours 1 P at 1.51 Å, 1 Cr at 1.93 Å
O ×2; neighbours 1 P at 1.53 Å, 1 Cr at 1.92 Å
O ×2; neighbours 1 P at 1.50 Å, 1 Cr at 1.89 Å
O ×2; neighbours 1 P at 1.62 Å, 2 Cr at 1.92–2.05 Å
O ×2; neighbours 1 P at 1.56 Å, 2 Cr at 2.01 Å
O ×2; neighbours 1 P at 1.48 Å, 1 Cr at 1.91 Å
O ×2; neighbours 1 P at 1.55 Å, 2 Cr at 2.04–2.07 Å
O ×2; neighbours 1 P at 1.57 Å, 2 Cr at 1.98–2.08 Å
Volume 72.3 Å³ per formula unit, formation energy -2.400 eV/atom

### Li4P2O7
Space group P2_1/c (No. 14), 52 atoms in the conventional cell
Cell: a = 5.148 Å, b = 13.801 Å, c = 9.369 Å, β = 123.18 °
Li ×4; neighbours 4 O at 1.91–2.00 Å
Li ×4; neighbours 4 O at 1.90–1.98 Å
Li ×4; neighbours 4 O at 1.87–1.97 Å
Li ×4; neighbours 4 O at 1.85–2.04 Å
P ×4; neighbours 4 O at 1.50–1.63 Å
P ×4; neighbours 4 O at 1.50–1.62 Å
O ×4; neighbours 1 P at 1.51 Å, 2 Li at 1.85–1.87 Å
O ×4; neighbours 1 P at 1.52 Å, 3 Li at 1.92–2.04 Å
O ×4; neighbours 1 P at 1.50 Å, 2 Li at 1.86–1.92 Å
O ×4; neighbours 2 P at 1.62 Å, 1 Li at 2.04 Å
O ×4; neighbours 1 P at 1.50 Å, 2 Li at 1.90 Å
O ×4; neighbours 1 P at 1.52 Å, 3 Li at 1.95–2.00 Å
O ×4; neighbours 1 P at 1.52 Å, 3 Li at 1.93–1.98 Å
Volume 139.3 Å³ per formula unit, formation energy -2.666 eV/atom

### FeH4C3O8
Space group P-1 (No. 2), 32 atoms in the conventional cell
Cell: a = 5.294 Å, b = 6.490 Å, c = 9.082 Å, α = 91.38 °, β = 97.21 °, γ = 93.02 °
Fe ×2; neighbours 6 O at 1.94–2.09 Å
H ×2; neighbours 1 O at 0.99 Å
H ×2; neighbours 1 O at 0.98 Å
H ×2; neighbours 1 O at 0.97 Å
H ×2; neighbours 1 O at 0.97 Å
C ×2; neighbours 2 O at 1.22–1.29 Å, 1 C at 1.54 Å
C ×2; neighbours 2 O at 1.25 Å, 1 C at 1.53 Å
C ×2; neighbours 2 O at 1.25 Å, 1 C at 1.53 Å
O ×2; neighbours 1 C at 1.22 Å
O ×2; neighbours 1 C at 1.29 Å, 1 Fe at 1.94 Å
O ×2; neighbours 1 C at 1.25 Å, 1 Fe at 2.01 Å
O ×2; neighbours 1 C at 1.25 Å, 1 Fe at 2.09 Å
O ×2; neighbours 1 C at 1.25 Å, 1 Fe at 2.03 Å
O ×2; neighbours 1 C at 1.26 Å, 1 Fe at 2.01 Å
O ×2; neighbours 2 H at 0.98 Å, 1 Fe at 2.00 Å
O ×2; neighbours 2 H at 0.97 Å
Volume 154.5 Å³ per formula unit, formation energy -1.248 eV/atom

### Ni2La4FeO10
Space group I4mm (No. 107), 34 atoms in the conventional cell
Cell: a = 3.840 Å, c = 28.161 Å
La ×2; neighbours 9 O at 2.40–2.77 Å
La ×2; neighbours 9 O at 2.34–2.76 Å
La ×2; neighbours 12 O at 2.72–2.75 Å
La ×2; neighbours 12 O at 2.56–3.00 Å
Fe ×2; neighbours 6 O at 1.91–2.27 Å
Ni ×2; neighbours 6 O at 1.92–2.15 Å
Ni ×2; neighbours 6 O at 1.92–1.98 Å
O ×2; neighbours 1 Fe at 2.27 Å, 5 La at 2.40–2.76 Å
O ×2; neighbours 1 Ni at 2.15 Å, 5 La at 2.34–2.77 Å
O ×4; neighbours 2 Fe at 1.93 Å, 4 La at 2.53–3.00 Å
O ×4; neighbours 2 Ni at 1.92 Å, 4 La at 2.52–2.74 Å
O ×2; neighbours 1 Fe at 1.91 Å, 1 Ni at 1.98 Å, 4 La at 2.73 Å
O ×2; neighbours 2 Ni at 1.92–1.98 Å, 4 La at 2.72 Å
O ×4; neighbours 2 Ni at 1.92 Å, 4 La at 2.56–2.75 Å
Volume 207.6 Å³ per formula unit, formation energy -2.784 eV/atom


## Relaxed crystal structure (±5 kJ/mol per atom)

LuPtP
Space group P-6m2 (No. 187), 3 atoms in the conventional cell
Cell: a = 4.064 Å, c = 3.726 Å
Lu ×1 at 0.3333 0.6667 0.0000; neighbours 6 P at 3.00 Å, 6 Pt at 3.00 Å, 8 Lu at 3.73–4.06 Å
P ×1 at 0.0000 0.0000 0.5000; neighbours 3 Pt at 2.35 Å, 6 Lu at 3.00 Å
Pt ×1 at 0.6667 0.3333 0.5000; neighbours 3 P at 2.35 Å, 6 Lu at 3.00 Å
Volume 53.3 Å³ per formula unit, formation energy -389 kJ/mol